Crystal structure (calculated, ±0.04 eV per atom)

### Pu2OF
Space group R3m (No. 160), 12 atoms in the conventional cell
Cell: a = 3.535 Å, c = 20.042 Å
Pu ×3 at 0.6667 0.3333 0.0090; neighbours 3 O at 2.39 Å, 3 F at 2.51 Å
Pu ×3 at 0.0000 0.0000 0.1515; neighbours 1 F at 2.36 Å, 3 O at 2.61 Å
O ×3 at 0.3333 0.6667 0.0707; neighbours 6 Pu at 2.39–2.61 Å
F ×3 at 0.3333 0.6667 0.9356; neighbours 4 Pu at 2.36–2.51 Å
Volume 72.3 Å³ per formula unit, formation energy -10.01 eV per formula unit
Same arrangement of atoms: AgScS2